Relaxed crystal structures (calculated, machine-learned potential, ±0.05 eV/atom)

PmAg2Al
Space group Fm-3m (No. 225), 16 atoms in the conventional cell
Cell: a = 6.871 Å
Pm ×4 at 0.0000 0.0000 0.0000
Al ×4 at 0.5000 0.5000 0.5000
Ag ×8 at 0.7500 0.7500 0.2500
Volume 81.1 Å³ per formula unit, formation energy -0.292 eV/atom
Same arrangement of atoms: NdPd2In, CeAg2Cd

LiV2F7
Space group P2/c (No. 13), 20 atoms in the conventional cell
Cell: a = 5.405 Å, b = 5.069 Å, c = 9.993 Å, β = 101.86 °
Li ×2 at 0.5000 0.0300 0.7500
V ×4 at 0.0756 0.7501 0.9300
F ×2 at 0.0000 0.5833 0.7500
F ×4 at 0.1507 0.0504 0.6110
F ×4 at 0.2201 0.5637 0.5193
F ×4 at 0.3448 0.9075 0.8791
Volume 134.0 Å³ per formula unit, formation energy -3.084 eV/atom